Crystal structure (calculated, ±0.03 eV per atom)

Cs2MoO4
Space group Pnma (No. 62), 28 atoms in the conventional cell
Cell: a = 8.470 Å, b = 6.429 Å, c = 11.491 Å
Cs ×4 at 0.1679 0.7500 0.9131; neighbours 11 O at 2.97–3.99 Å
Cs ×4 at 0.4876 0.7500 0.2041; neighbours 9 O at 3.02–3.50 Å
Mo ×4 at 0.7269 0.7500 0.9219; neighbours 4 O at 1.76 Å
O ×4 at 0.5187 0.7500 0.9167; neighbours 1 Mo at 1.76 Å, 5 Cs at 2.97–3.99 Å
O ×4 at 0.7931 0.7500 0.0682; neighbours 1 Mo at 1.77 Å, 5 Cs at 3.02–3.64 Å
O ×8 at 0.8009 0.9754 0.8524; neighbours 1 Mo at 1.77 Å, 5 Cs at 3.04–3.56 Å
Volume 156.4 Å³ per formula unit, formation energy -15.76 eV per formula unit